## Crystal structure (calculated, machine-learned potential, ±3 kJ/mol per atom)

ZnZr3F6
Space group Cm (No. 8), 20 atoms in the conventional cell
Cell: a = 8.218 Å, b = 7.357 Å, c = 5.584 Å, β = 110.47 °
Zr ×4 at 0.8100 0.2870 0.0128; neighbours 4 F at 2.05–2.30 Å
Zr ×2 at 0.0531 0.0000 0.5011; neighbours 5 F at 2.08–2.24 Å
Zn ×2 at 0.0342 0.0000 0.0125
F ×2 at 0.8384 0.5000 0.7294; neighbours 3 Zr at 2.24–2.30 Å
F ×4 at 0.3424 0.3231 0.3677; neighbours 2 Zr at 2.07 Å
F ×4 at 0.1470 0.7333 0.6482; neighbours 2 Zr at 2.05–2.16 Å
F ×2 at 0.9748 0.5000 0.1994; neighbours 2 Zr at 2.09 Å
Volume 158.1 Å³ per formula unit, formation energy -2514 kJ/mol